# Iodides of In (calculated, ±0.7 kcal/mol per atom of the compound)

| compound | I per In | formation energy per In (kcal/mol) | formation energy per I (kcal/mol) |
| --- | --- | --- | --- |
| InI | 1.00 | -24 | -24 |
| InI2 | 2.00 | -41 | -20 |
| InI3 | 3.00 | -53 | -18 |

2 InI + I2 → 2 InI2: -34 ± 3 kcal/mol, or -17 per I
2 InI2 + I2 → 2 InI3: -25 ± 4 kcal/mol, or -13 per I

* * *

# Sulfides of Ir (±3 kJ/mol per atom of the compound)

- Ir2S3: S per Ir 1.50, formation energy per Ir -109 kJ/mol, formation energy per S -73 kJ/mol
- IrS2: S per Ir 2.00, formation energy per Ir -133 kJ/mol, formation energy per S -66 kJ/mol
- Ir3S8: S per Ir 2.67, formation energy per Ir -144 kJ/mol, formation energy per S -54 kJ/mol

Ir2S3 + S -> 2 IrS2: -48 ± 20 kJ/mol, or -48 per S
3 IrS2 + 2 S → Ir3S8: -33 ± 40 kJ/mol, or -17 per S